## SrCoQO4 (Cmcm), Q = La, Nd, Sm, Gd and Dy (calculated, ±0.7 kcal/mol per atom)

SrCoLaO4: a 5.347 Å; b 12.256 Å; c 5.357 Å; volume per formula unit 87.8 Å³; Q–O distance 2.43 Å; formation energy -441 kcal/mol. SrCoNdO4: a 5.300 Å; b 12.071 Å; c 5.318 Å; volume per formula unit 85.1 Å³; Q–O distance 2.35 Å; formation energy -440 kcal/mol. SrCoSmO4: a 5.279 Å; b 11.998 Å; c 5.304 Å; volume per formula unit 84.0 Å³; Q–O distance 2.32 Å; formation energy -438 kcal/mol. SrCoGdO4: a 5.265 Å; b 11.944 Å; c 5.293 Å; volume per formula unit 83.2 Å³; Q–O distance 2.30 Å; formation energy -437 kcal/mol. SrCoDyO4: a 5.247 Å; b 11.864 Å; c 5.291 Å; volume per formula unit 82.3 Å³; Q–O distance 2.26 Å; formation energy -438 kcal/mol.

---

## Polymorphs of Sr2MgCuP2O8 (±7 meV/atom)

1) P1, 189.2 Å³ per formula unit, energy above the lowest 0 meV/atom; a = 5.186 Å, b = 6.313 Å, c = 6.561 Å, α = 103.7 °, β = 92.1 °, γ = 113.6 °
   Sr: 9 O at 2.49–2.89 Å
   Mg: 4 O at 2.00–2.05 Å
   Cu: 2 O at 2.06–2.24 Å
   P: 4 O at 1.52–1.55 Å
   O: 1 P at 1.52–1.55 Å, 0 to 1 Cu at 2.06–2.24 Å, 2 to 3 Sr at 2.49–2.89 Å, 0 to 1 Mg at 2.00–2.05 Å
2) P1, 237.8 Å³ per formula unit, energy above the lowest 97 meV/atom; a = 5.777 Å, b = 6.173 Å, c = 7.769 Å, α = 68.4 °, β = 68.8 °, γ = 89.1 °
   Sr: 7 O at 2.44–2.72 Å
   Mg: 4 O at 2.07–2.13 Å
   Cu: 2 O at 2.11–2.14 Å
   P: 4 O at 1.52–1.57 Å
   O: 1 P at 1.52–1.57 Å, 0 to 1 Cu at 2.11–2.14 Å, 1 to 2 Sr at 2.44–2.72 Å, 0 to 1 Mg at 2.07–2.13 Å

---

## Crystal structure (±0.7 kcal/mol per atom)

Sr4MgCu2Mn2S2O6
Space group Pmm2 (No. 25), 17 atoms in the conventional cell
Cell: a = 3.824 Å, b = 3.849 Å, c = 19.377 Å
Sr ×1 at 0.5000 0.5000 0.2648; neighbours 4 O at 2.34–2.53 Å
Sr ×1 at 0.0000 0.0000 0.7953; neighbours 4 O at 2.49 Å, 4 S at 3.14 Å
Sr ×1 at 0.5000 0.5000 0.4731; neighbours 7 O at 2.33–3.06 Å
Sr ×1 at 0.0000 0.0000 0.6101; neighbours 9 O at 2.57–2.79 Å
Mg ×1 at 0.5000 0.0000 0.1023; neighbours 1 O at 1.83 Å, 2 S at 2.41 Å
Mn ×1 at 0.0000 0.0000 0.3749; neighbours 3 O at 1.98 Å
Mn ×1 at 0.5000 0.5000 0.6990; neighbours 5 O at 1.93–2.05 Å
Cu ×1 at 0.5000 0.0000 0.9425; neighbours 4 S at 2.31–2.52 Å
Cu ×1 at 0.0000 0.5000 0.9520; neighbours 4 S at 2.41 Å
S ×1 at 0.0000 0.0000 0.0270; neighbours 2 Mg at 2.41 Å, 4 Cu at 2.41–2.52 Å
S ×1 at 0.5000 0.5000 0.8764; neighbours 4 Cu at 2.31–2.41 Å, 4 Sr at 3.14 Å
O ×1 at 0.5000 0.0000 0.1965; neighbours 1 Mg at 1.83 Å, 2 Sr at 2.34 Å
O ×1 at 0.0000 0.5000 0.3501; neighbours 2 Mn at 1.98 Å, 4 Sr at 2.53–3.06 Å
O ×1 at 0.0000 0.5000 0.7141; neighbours 2 Mn at 1.93 Å, 4 Sr at 2.49–2.79 Å
O ×1 at 0.5000 0.0000 0.7134; neighbours 2 Mn at 1.94 Å, 4 Sr at 2.49–2.77 Å
O ×1 at 0.0000 0.0000 0.4777; neighbours 1 Mn at 1.99 Å, 5 Sr at 2.57–2.71 Å
O ×1 at 0.5000 0.5000 0.5934; neighbours 1 Mn at 2.05 Å, 5 Sr at 2.33–2.73 Å
Volume 285.3 Å³ per formula unit, formation energy -813 kcal/mol

---

## Polymorphs of Sr2MgCuO4 (±5 kJ/mol)

A) I-4m2, 111.0 Å³ per formula unit, energy above the lowest 152.3 kJ/mol; a = 3.689 Å, c = 16.312 Å
   Sr (0.500, 0.500, 0.895): 8 O at 2.50–2.92 Å
   Mg (0.000, 0.500, 0.750): 4 O at 2.12 Å
   Cu (0.000, 0.000, 0.000): 4 O at 1.84 Å
   O (0.000, 0.500, 0.998): 2 Cu at 1.84 Å, 4 Sr at 2.50–2.54 Å
   O (0.500, 0.500, 0.686): 2 Mg at 2.12 Å, 4 Sr at 2.92 Å
B) P4/mmm, 106.9 Å³ per formula unit, energy above the lowest 0.0 kJ/mol; a = 3.972 Å, c = 6.774 Å
   Sr (0.000, 0.000, 0.746): 8 O at 2.59–2.63 Å
   Mg (0.500, 0.500, 0.500): 4 O at 1.99 Å
   Cu (0.500, 0.500, 0.000): 4 O at 1.99 Å
   O (0.500, 0.000, 0.000): 2 Cu at 1.99 Å, 4 Sr at 2.63 Å
   O (0.500, 0.000, 0.500): 2 Mg at 1.99 Å, 4 Sr at 2.59 Å